# CuXO3 (Pm-3m), X = La, Ce, Eu, Gd, Tb, Dy and Yb (computed, from a machine-learned potential, ±0.03 eV/atom)

| compound | a (Å) | X–O distance (Å) | formation energy from the elements (eV/atom) |
| --- | --- | --- | --- |
| CuLaO3 | 3.828 | 2.71 | -2.222 |
| CuCeO3 | 3.800 | 2.69 | -2.211 |
| CuEuO3 | 3.759 | 2.66 | -1.898 |
| CuGdO3 | 3.752 | 2.65 | -2.086 |
| CuTbO3 | 3.743 | 2.65 | -2.071 |
| CuDyO3 | 3.738 | 2.64 | -2.049 |
| CuYbO3 | 3.715 | 2.63 | -1.827 |